SrLa2Cl8 polymorphs (calculated, ±7 kJ/mol)

A) I-4, 331.5 Å³ per formula unit, relative energy 52.0 kJ/mol; a = 14.074 Å, c = 6.693 Å
   Sr (0.000, 0.000, 0.500): 8 Cl at 2.95–3.05 Å
   Sr (0.000, 0.500, 0.250): 4 Cl at 2.75 Å
   La (0.307, 0.366, 0.527): 7 Cl at 2.73–2.94 Å
   Cl (0.333, 0.538, 0.748): 2 La at 2.86–2.90 Å, 1 Sr at 2.95 Å
   Cl (0.322, 0.524, 0.253): 2 La at 2.87–2.89 Å, 1 Sr at 3.05 Å
   Cl (0.240, 0.320, 0.932): 2 La at 2.78–2.94 Å
   Cl (0.116, 0.399, 0.503): 1 La at 2.73 Å, 1 Sr at 2.75 Å

B) C2/m, 281.7 Å³ per formula unit, relative energy 0.0 kJ/mol; a = 8.556 Å, b = 12.565 Å, c = 5.431 Å, β = 105.2 °
   Sr (0.000, 0.000, 0.500): 12 Cl at 2.95–3.59 Å
   La (0.500, 0.817, 0.000): 8 Cl at 2.86–2.91 Å
   Cl (0.195, 0.871, 0.090): 2 La at 2.86 Å, 2 Sr at 3.51–3.59 Å
   Cl (0.370, 0.000, 0.684): 2 La at 2.91 Å, 1 Sr at 3.06 Å
   Cl (0.500, 0.265, 0.500): 2 La at 2.91 Å, 1 Sr at 2.95 Å

---

SrLa2O4 polymorphs (±1.1 kcal/mol)

a) Cmcm, 120.4 Å³ per formula unit, relative energy 6.1 kcal/mol
   Sr: 8 O at 2.45–3.17 Å
   La: 6 O at 2.34–2.51 Å
   O: 4 La at 2.51 Å, 2 Sr at 3.17 Å
   O: 2 La at 2.34 Å, 2 Sr at 2.45 Å
   O: 3 La at 2.42–2.46 Å, 2 Sr at 2.77 Å

b) Fd-3m, 136.1 Å³ per formula unit, relative energy 6.0 kcal/mol
   Sr: 4 O at 2.48 Å
   La: 6 O at 2.44 Å
   O: 3 La at 2.44 Å, 1 Sr at 2.48 Å

c) Pnma, 115.1 Å³ per formula unit, relative energy 0.0 kcal/mol
   Sr: 8 O at 2.59–3.18 Å
   La: 7 O at 2.40–2.89 Å
   La: 6 O at 2.30–2.58 Å
   O: 3 La at 2.30–2.40 Å, 2 Sr at 2.59–3.18 Å
   O: 3 La at 2.42–2.49 Å, 2 Sr at 2.70 Å
   O: 4 La at 2.57–2.89 Å, 2 Sr at 2.74 Å
   O: 3 La at 2.33–2.49 Å, 2 Sr at 2.70 Å